# SrMg14G, G = Cr, Mo and W, space group Amm2 (No. 38) (computed, ±0.05 eV per atom)

compound,a (Å),b (Å),c (Å),G–Mg distance (Å),formation energy from the elements (eV per formula unit)
SrMg14Cr,10.396,6.407,11.465,3.07,1.77
SrMg14Mo,10.352,6.367,11.324,2.93,2.85
SrMg14W,10.327,6.400,11.249,2.91,3.59

# TTi6Se8, T = K, Rb and Cs, space group P-3 (No. 147) (±0.03 eV/atom)

compound  a (Å)  c (Å)  volume per formula unit (Å³)  formation energy from the elements (eV/atom)
KTi6Se8   9.825  3.598  300.8                         -1.397
RbTi6Se8  9.876  3.592  303.4                         -1.405
CsTi6Se8  9.948  3.589  307.6                         -1.414

# LTiS2, L = K, Rb and Cs, space group R3m (No. 160) (±0.03 eV per atom)

compound	a (Å)	c (Å)	L–S distance (Å)	formation energy (eV per formula unit)
KTiS2	3.596	21.953	3.04	-6.12
RbTiS2	3.631	22.752	3.17	-5.98
CsTiS2	3.685	23.636	3.32	-5.92

# CsTlJ3, J = F, Cl, Br and I, space group Fm-3m (No. 225) (±3 kJ/mol per atom)

CsTlF3: a 9.491 Å; volume per formula unit 106.9 Å³; energy of formation -1142 kJ/mol. CsTlCl3: a 11.001 Å; volume per formula unit 166.4 Å³; energy of formation -732 kJ/mol. CsTlBr3: a 11.496 Å; volume per formula unit 189.9 Å³; energy of formation -598 kJ/mol. CsTlI3: a 12.185 Å; volume per formula unit 226.1 Å³; energy of formation -455 kJ/mol.